# ZCO4, Z = Eu, Gd, Tb, Dy and Ho, space group P2_12_12_1 (No. 19) (computed, ±0.7 kcal/mol per atom)

| compound | a (Å) | b (Å) | c (Å) | energy of formation (kcal/mol) |
| --- | --- | --- | --- | --- |
| EuCO4 | 4.855 | 7.211 | 8.493 | -287 |
| GdCO4 | 4.836 | 7.152 | 8.484 | -310 |
| TbCO4 | 4.808 | 7.125 | 8.493 | -310 |
| DyCO4 | 4.781 | 7.104 | 8.555 | -312 |
| HoCO4 | 4.755 | 7.074 | 8.568 | -312 |